# Crystal structures (calculated, ±5 kJ/mol per atom)

K2MnH8S2O12
Space group P-1 (No. 2), 50 atoms in the conventional cell
Cell: a = 7.652 Å, b = 7.656 Å, c = 9.810 Å, α = 85.30 °, β = 87.17 °, γ = 77.31 °
K ×2 at 0.4235 0.9141 0.7333; neighbours 10 O at 2.74–3.46 Å
K ×2 at 0.8995 0.4426 0.7702; neighbours 10 O at 2.70–3.48 Å
Mn ×1 at 0.0000 0.0000 0.0000; neighbours 6 O at 2.11–2.19 Å
Mn ×1 at 0.5000 0.5000 0.5000; neighbours 6 O at 2.16–2.19 Å
H ×2 at 0.0394 0.0973 0.2778; neighbours 1 O at 0.98 Å
H ×2 at 0.0456 0.0722 0.7165; neighbours 1 O at 0.97 Å
H ×2 at 0.3268 0.8220 0.3852; neighbours 1 O at 0.98 Å
H ×2 at 0.8221 0.3328 0.3882; neighbours 1 O at 0.98 Å
H ×2 at 0.4442 0.7285 0.2673; neighbours 1 O at 0.98 Å
H ×2 at 0.7174 0.4436 0.2678; neighbours 1 O at 0.98 Å
H ×2 at 0.3576 0.7904 0.0403; neighbours 1 O at 0.98 Å
H ×2 at 0.7499 0.3279 0.0382; neighbours 1 O at 0.98 Å
S ×2 at 0.2093 0.2099 0.4785; neighbours 4 O at 1.47 Å
S ×2 at 0.7100 0.7042 0.0447; neighbours 4 O at 1.46–1.48 Å
O ×2 at 0.5497 0.7985 0.1213; neighbours 1 S at 1.48 Å, 1 K at 2.77 Å
O ×2 at 0.7702 0.5195 0.1090; neighbours 1 S at 1.48 Å, 2 K at 2.92–3.48 Å
O ×2 at 0.6678 0.6976 0.9024; neighbours 1 S at 1.46 Å, 2 K at 2.70–2.74 Å
O ×2 at 0.0093 0.0083 0.2224; neighbours 2 H at 0.97 Å, 1 Mn at 2.19 Å, 2 K at 3.25–3.36 Å
O ×2 at 0.1454 0.2014 0.9454; neighbours 1 S at 1.46 Å, 1 Mn at 2.11 Å, 2 K at 2.86–3.46 Å
O ×2 at 0.2436 0.7878 0.0003; neighbours 2 H at 0.98 Å, 1 Mn at 2.19 Å, 2 K at 3.05–3.08 Å
O ×2 at 0.6737 0.6654 0.5678; neighbours 1 S at 1.48 Å, 1 Mn at 2.19 Å, 2 K at 2.89–2.92 Å
O ×2 at 0.3699 0.7048 0.3480; neighbours 2 H at 0.98 Å, 1 Mn at 2.18 Å, 1 K at 2.89 Å
O ×2 at 0.7006 0.3750 0.3547; neighbours 2 H at 0.98 Å, 1 Mn at 2.16 Å, 1 K at 2.80 Å
O ×2 at 0.3039 0.0247 0.4583; neighbours 1 S at 1.47 Å, 2 K at 2.83–2.89 Å
O ×2 at 0.0504 0.2590 0.3917; neighbours 1 S at 1.48 Å, 1 K at 2.76 Å
O ×2 at 0.1558 0.2273 0.6234; neighbours 1 S at 1.47 Å, 2 K at 2.71–2.96 Å
Volume 279.2 Å³ per formula unit, formation energy -3865 kJ/mol

---

Li2CoGeO4
Space group Pmn2_1 (No. 31), 16 atoms in the conventional cell
Cell: a = 6.272 Å, b = 5.450 Å, c = 4.985 Å
Li ×4 at 0.7511 0.1666 0.0060; neighbours 4 O at 1.94–1.97 Å
Co ×2 at 0.5000 0.6687 0.0057; neighbours 4 O at 1.98 Å
Ge ×2 at 0.5000 0.3276 0.4994; neighbours 4 O at 1.75 Å
O ×2 at 0.5000 0.3289 0.1473; neighbours 1 Ge at 1.76 Å, 2 Li at 1.94 Å, 1 Co at 1.98 Å
O ×2 at 0.5000 0.6347 0.6079; neighbours 1 Ge at 1.76 Å, 2 Li at 1.97 Å, 1 Co at 1.99 Å
O ×4 at 0.7713 0.8253 0.1139; neighbours 1 Ge at 1.75 Å, 2 Li at 1.94–1.96 Å, 1 Co at 1.98 Å
Volume 85.2 Å³ per formula unit, formation energy -1572 kJ/mol

---

ScNi2Si2
Space group I4/mmm (No. 139), 10 atoms in the conventional cell
Cell: a = 3.792 Å, c = 9.584 Å
Sc ×2 at 0.5000 0.5000 0.5000; neighbours 8 Si at 2.92 Å, 8 Ni at 3.06 Å, 4 Sc at 3.79 Å
Si ×4 at 0.5000 0.5000 0.1202; neighbours 4 Ni at 2.27 Å, 1 Si at 2.30 Å, 4 Sc at 2.92 Å
Ni ×4 at 0.5000 0.0000 0.2500; neighbours 4 Si at 2.27 Å, 4 Ni at 2.68 Å, 4 Sc at 3.06 Å
Volume 68.9 Å³ per formula unit, formation energy -375 kJ/mol
Same arrangement of atoms: NdAu2Ge2, NpRh2Si2, CaRh2Si2, PuMn2Si2

---

BaReH9
Space group P6_3/mmc (No. 194), 22 atoms in the conventional cell
Cell: a = 5.126 Å, c = 9.590 Å
Ba ×2 at 0.0000 0.0000 0.5000; neighbours 18 H at 2.73–2.85 Å
Re ×2 at 0.6667 0.3333 0.7500; neighbours 9 H at 1.66–1.70 Å
H ×12 at 0.5304 0.0608 0.8743; neighbours 1 Re at 1.70 Å, 2 Ba at 2.85 Å
H ×6 at 0.2933 0.1467 0.7500; neighbours 1 Re at 1.66 Å, 2 Ba at 2.73 Å
Volume 109.1 Å³ per formula unit, formation energy -279 kJ/mol